## Crystal structures of Al2Nb3N (calculated, ±0.9 kcal/mol)

a) P1, 92.3 Å³ per formula unit, relative energy 49.1 kcal/mol; a = 7.099 Å, b = 7.176 Å, c = 7.249 Å, α = 91.3 °, β = 91.7 °, γ = 90.1 °
   Nb: 0 to 2 N at 1.97–2.35 Å, 4 to 8 Nb at 2.79–3.96 Å, 4 to 6 Al at 2.68–3.29 Å
   Al: 0 to 1 N at 1.83 Å, 3 Al at 2.58–2.71 Å, 6 to 9 Nb at 2.68–3.29 Å
   N: 0 to 1 Al at 1.83 Å, 3 to 6 Nb at 1.97–2.35 Å

b) P4_132, 86.2 Å³ per formula unit, relative energy 0.0 kcal/mol; a = 7.011 Å
   Nb: 2 N at 2.19 Å, 6 Al at 2.88–2.99 Å, 6 Nb at 2.92–2.96 Å
   Al: 3 Al at 2.59 Å, 9 Nb at 2.88–2.99 Å
   N: 6 Nb at 2.19 Å

## Crystal structures of Al2O (±1.9 kJ/mol)

1) P1, 74.8 Å³ per formula unit, energy above the lowest 0.0 kJ/mol; a = 5.546 Å, b = 5.595 Å, c = 49.768 Å, α = 89.8 °, β = 89.4 °, γ = 60.6 °
   Al: 0 to 12 Al at 2.75–2.89 Å, 0 to 5 O at 1.72–1.99 Å
   O: 3 to 4 Al at 1.72–1.99 Å
2) C2, 49.0 Å³ per formula unit, energy above the lowest 74.1 kJ/mol; a = 4.191 Å, b = 8.523 Å, c = 2.758 Å, β = 95.7 °
   Al: 1 to 2 O at 1.78–1.83 Å
   O: 3 Al at 1.78–1.83 Å
3) P1, 74.5 Å³ per formula unit, energy above the lowest 4.9 kJ/mol; a = 5.559 Å, b = 5.572 Å, c = 49.633 Å, α = 89.6 °, β = 88.4 °, γ = 60.8 °
   Al: 0 to 12 Al at 2.77–2.90 Å, 0 to 5 O at 1.72–2.05 Å
   O: 3 to 4 Al at 1.72–2.05 Å